## V hydrides (calculated, ±1.2 kcal/mol per atom of the compound)

compound  H per V  formation energy per V (kcal/mol)  formation energy per H (kcal/mol)
V2H       0.50     -5                                 -11
VH        1.00     -9                                 -9
VH2       2.00     -15                                -8

2 V2H + H2 → 4 VH: -15 ± 10 kcal/mol, or -8 per H
2 VH + H2 -> 2 VH2: -12 ± 7 kcal/mol, or -6 per H

## Crystal structures of MnVH2P2O10 (±10 kJ/mol)

A) P-1, 161.3 Å³ per formula unit, energy above the lowest 0.0 kJ/mol
   Mn: 6 O at 1.87–1.90 Å
   V: 6 O at 1.85–1.94 Å
   P: 4 O at 1.53 Å
   H: 1 O at 0.98 Å
   O: 0 to 1 H at 0.98 Å, 0 to 1 Mn at 1.87–1.90 Å, 0 to 1 V at 1.85–1.94 Å, 0 to 1 P at 1.53 Å

B) P-1, 183.9 Å³ per formula unit, energy above the lowest 1160.7 kJ/mol
   Mn: 6 O at 2.03–2.24 Å
   V: 4 O at 1.99–2.19 Å
   P: 1 H at 1.39 Å, 3 O at 1.51–1.55 Å
   H: 1 P at 1.39 Å
   O: 0 to 1 O at 1.21 Å, 0 to 1 P at 1.51–1.55 Å, 0 to 1 V at 1.99–2.19 Å, 0 to 1 Mn at 2.03–2.24 Å

## Crystal structures of MgV6H6O18 (±7 meV/atom)

a) P1, 358.9 Å³ per formula unit, energy above the lowest 45 meV/atom; a = 5.498 Å, b = 7.595 Å, c = 8.760 Å, α = 87.9 °, β = 87.7 °, γ = 79.3 °
   Mg: 5 O at 2.01–2.16 Å
   V: 5 O at 1.60–2.04 Å
   H: 1 O at 0.97–1.03 Å
   O: 0 to 3 V at 1.60–2.04 Å, 0 to 1 Mg at 2.01–2.16 Å, 0 to 3 H at 0.97–1.03 Å
b) P1, 342.7 Å³ per formula unit, energy above the lowest 0 meV/atom; a = 5.177 Å, b = 7.753 Å, c = 8.948 Å, α = 77.4 °, β = 87.5 °, γ = 78.0 °
   Mg: 6 O at 2.02–2.26 Å
   V: 5 to 6 O at 1.61–2.41 Å
   H: 1 O at 0.97 Å
   O: 0 to 3 V at 1.61–2.41 Å, 0 to 1 Mg at 2.02–2.26 Å, 0 to 2 H at 0.97 Å
c) P1, 314.7 Å³ per formula unit, energy above the lowest 11 meV/atom; a = 5.071 Å, b = 7.398 Å, c = 8.473 Å, α = 89.9 °, β = 89.7 °, γ = 82.0 °
   Mg: 6 O at 2.02–2.25 Å
   V: 5 to 6 O at 1.58–2.70 Å
   H: 1 O at 0.97–1.01 Å
   O: 0 to 3 V at 1.58–2.70 Å, 0 to 1 Mg at 2.02–2.25 Å, 0 to 2 H at 0.97–1.01 Å
d) P1, 346.1 Å³ per formula unit, energy above the lowest 35 meV/atom; a = 5.009 Å, b = 7.762 Å, c = 9.260 Å, α = 87.3 °, β = 87.4 °, γ = 74.4 °
   Mg: 5 O at 1.97–2.15 Å
   V: 5 to 6 O at 1.62–2.14 Å
   H: 1 O at 0.97–1.02 Å
   O: 0 to 3 V at 1.62–2.14 Å, 0 to 1 Mg at 1.97–2.15 Å, 0 to 3 H at 0.97–1.02 Å